# Crystal structure (calculated, machine-learned potential, ±5 kJ/mol per atom)

### Sr14MnBi11
Space group I4_1/acd (No. 142), 208 atoms in the conventional cell, origin choice 2
Cell: a = 17.756 Å, c = 23.332 Å
Sr ×32 at 0.4774 0.6238 0.0017; neighbours 6 Bi at 3.34–3.98 Å, 1 Mn at 3.73 Å, 9 Sr at 4.00–4.72 Å
Sr ×16 at 0.8545 0.5000 0.2500; neighbours 6 Bi at 3.33–3.56 Å, 8 Sr at 3.88–4.14 Å
Sr ×32 at 0.3234 0.7080 0.5776; neighbours 6 Bi at 3.40–3.43 Å, 9 Sr at 3.83–4.75 Å
Sr ×32 at 0.6575 0.4288 0.5932; neighbours 6 Bi at 3.35–3.99 Å, 9 Sr at 3.83–4.75 Å, 1 Mn at 4.30 Å
Mn ×8 at 0.0000 0.7500 0.6250; neighbours 4 Bi at 2.87 Å, 8 Sr at 3.73–4.30 Å
Bi ×16 at 0.8645 0.6145 0.3750; neighbours 1 Bi at 3.40 Å, 8 Sr at 3.40–3.56 Å
Bi ×32 at 0.2766 0.1194 0.2969; neighbours 8 Sr at 3.33–3.99 Å
Bi ×32 at 0.6390 0.7452 0.4379; neighbours 1 Mn at 2.87 Å, 7 Sr at 3.34–3.98 Å
Bi ×8 at 0.5000 0.2500 0.3750; neighbours 2 Bi at 3.40 Å, 8 Sr at 3.41–3.67 Å
Volume 919.5 Å³ per formula unit, formation energy -2659 kJ/mol
Same arrangement of atoms: Sr14MnSb11